# Lowest-energy products of mixtures of solids, 0 K (calculated)

2 Sb2Se3 + 3 Zr ⟶ 4 Sb + 3 ZrSe2   −10.91 ± 0.5 eV
25 NdI3 + 12 Sc ⟶ 25 NdI2 + Sc12I25   −7.10 ± 0.8 eV
NiO + IrO2: no products of lower energy found

Sb2Se3 + 3 Mg = 2 Sb + 3 MgSe   −747 ± 30 kJ/mol
Tl2Te3 + 3 Eu = 2 Tl + 3 EuTe   −1077 ± 30 kJ/mol
Pr2S3 + SnS2 = Pr2SnS5   −24 ± 18 kJ/mol
Sr3N2 + 2 Pr = 3 Sr + 2 PrN   −307 ± 60 kJ/mol
HoI3 + ScI3: no products of lower energy found
PdSe + Na2Se = Na2PdSe2   −11 ± 14 kJ/mol

# Ti20Sb9Se3 polymorphs (±20 kJ/mol)

a) Pmn2_1, 576.1 Å³ per formula unit, relative energy 0.0 kJ/mol; a = 16.470 Å, b = 6.944 Å, c = 10.075 Å
   Ti: 0 to 2 Se at 2.53–3.07 Å, 3 to 5 Sb at 2.68–3.00 Å, 0 to 10 Ti at 2.85–3.97 Å
   Sb: 8 to 9 Ti at 2.68–3.00 Å
   Se: 8 Ti at 2.53–3.07 Å
b) Pm, 576.5 Å³ per formula unit, relative energy 0.0 kJ/mol; a = 6.944 Å, b = 8.221 Å, c = 10.099 Å, β = 90.3 °
   Ti: 3 to 5 Sb at 2.68–3.05 Å, 0 to 10 Ti at 2.84–3.96 Å, 0 to 2 Se at 2.50–3.26 Å
   Sb: 8 to 9 Ti at 2.68–3.05 Å
   Se: 8 Ti at 2.50–3.26 Å

# KSbSe2 polymorphs (±0.6 kcal/mol)

a) P2/c, 125.5 Å³ per formula unit, energy above the lowest 0.5 kcal/mol
   K: 6 Se at 3.21–3.36 Å
   Sb: 4 Se at 2.56–2.91 Å
   Se: 2 Sb at 2.56–2.91 Å, 3 K at 3.25–3.27 Å
   Se: 2 Sb at 2.57–2.87 Å, 3 K at 3.21–3.36 Å

b) P-1, 118.7 Å³ per formula unit, energy above the lowest 0.0 kcal/mol
   K: 7 Se at 3.19–3.68 Å
   K: 7 Se at 3.29–3.55 Å
   Sb: 4 Se at 2.54–3.02 Å
   Sb: 4 Se at 2.55–2.97 Å
   Se: 2 Sb at 2.54–3.02 Å, 4 K at 3.19–3.68 Å
   Se: 2 Sb at 2.57–2.97 Å, 4 K at 3.26–3.55 Å
   Se: 2 Sb at 2.55–2.80 Å, 3 K at 3.29–3.32 Å
   Se: 2 Sb at 2.57–2.81 Å, 3 K at 3.29–3.42 Å

# Lowest-energy products of mixtures of solids, 0 K

Sb2Se3 + CdSe: no products of lower energy found
La2Te3 + PbTe: no products of lower energy found
SbF3 + 2 IrF4 = 2 IrF3 + SbF5   -39 ± 2 kcal/mol
ZrF4 + 2 Ca = Zr + 2 CaF2   -131 ± 3 kcal/mol
YI3 + ZnI2: no products of lower energy found
8 CeSe2 + 5 Pt = 4 Ce2Se3 + Pt5Se4   -9 ± 30 kcal/mol
HgBr2 + Tc: no products of lower energy found
LuI3 + Fe: no products of lower energy found
5 IrF4 + 4 Ta = 5 Ir + 4 TaF5   -1039 ± 13 kcal/mol
FeI2 + Hg2I2: no products of lower energy found

Sb2Se3 + PbSe: no products of lower energy found
ScCl3 + ZnCl2: no products of lower energy found
3 Cs2Se + 5 Sb2Se3 -> 2 Cs3Sb5Se9   -4.18 ± 1 eV

# Crystal structure (±0.03 eV/atom)

### VSbSe4O12
Space group P2_1/c (No. 14), 36 atoms in the conventional cell
Cell: a = 7.969 Å, b = 8.008 Å, c = 8.022 Å, β = 90.74 °
V ×2 at 0.0000 0.0000 0.0000; neighbours 6 O at 1.98–2.02 Å
Sb ×2 at 0.5000 0.0000 0.5000; neighbours 6 O at 1.95–1.98 Å
Se ×4 at 0.8418 0.3330 0.1664; neighbours 3 O at 1.67–1.77 Å
Se ×4 at 0.6714 0.6644 0.6642; neighbours 3 O at 1.65–1.74 Å
O ×4 at 0.9677 0.2441 0.0271; neighbours 1 Se at 1.67 Å, 1 V at 1.98 Å
O ×4 at 0.5226 0.7572 0.5344; neighbours 1 Se at 1.74 Å, 1 Sb at 1.97 Å
O ×4 at 0.5291 0.5317 0.7577; neighbours 1 Se at 1.73 Å, 1 Sb at 1.98 Å
O ×4 at 0.9743 0.4690 0.2556; neighbours 1 Se at 1.67 Å, 1 V at 1.98 Å
O ×4 at 0.2580 0.9769 0.4695; neighbours 1 Se at 1.77 Å, 1 Sb at 1.95 Å
O ×4 at 0.7507 0.5330 0.5278; neighbours 1 Se at 1.65 Å, 1 V at 2.02 Å
Volume 256.0 Å³ per formula unit, formation energy −1.258 eV/atom

# Crystal structure (±3 kJ/mol per atom)

### Sb7Se8F35
Space group P2_1/c (No. 14), 100 atoms in the conventional cell
Cell: a = 11.130 Å, b = 13.570 Å, c = 15.245 Å, β = 131.96 °
Sb ×2 at 0.5000 0.5000 0.0000
Sb ×4 at 0.5460 0.2314 0.2591
Sb ×4 at 0.9818 0.2959 0.7219
Sb ×4 at 0.4117 0.1463 0.9528
Se ×4 at 0.9752 0.0314 0.5892
Se ×4 at 0.1815 0.0427 0.5908
Se ×4 at 0.0008 0.5912 0.5682
Se ×4 at 0.8123 0.4812 0.4288
F ×4 at 0.4930 0.6367 0.0154
F ×4 at 0.6395 0.4856 0.1638
F ×4 at 0.6793 0.5159 0.0108
F ×4 at 0.5865 0.1338 0.1927
F ×4 at 0.7157 0.3089 0.2967
F ×4 at 0.4034 0.2909 0.1098
F ×4 at 0.6920 0.1707 0.4060
F ×4 at 0.5075 0.3339 0.3225
F ×4 at 0.3741 0.1594 0.2215
F ×4 at 0.0411 0.4275 0.7363
F ×4 at 0.0106 0.2722 0.6161
F ×4 at 0.9318 0.1627 0.7148
F ×4 at 0.9703 0.3136 0.8380
F ×4 at 0.7645 0.3302 0.5997
F ×4 at 0.2073 0.2629 0.8481
F ×2 at 0.5000 0.0000 0.0000
F ×4 at 0.2760 0.1010 0.9801
F ×4 at 0.2600 0.0882 0.7987
Volume 856.1 Å³ per formula unit, formation energy -9833 kJ/mol

# Lowest-energy products of mixtures of solids, 0 K

Sb2Se3 + 3 Ni -> NiSe + 2 NiSbSe   -176 ± 30 kJ/mol
3 MgO + 3 Tb -> Mg3Tb + Tb2O3   -82 ± 17 kJ/mol
AsCl3 + Tm -> As + TmCl3   -677 ± 10 kJ/mol
Ag2Te + 2 K -> 2 Ag + K2Te   -310 ± 18 kJ/mol

# NaSbSe2 polymorphs (±3 kJ/mol)

A) Pm, 104.6 Å³ per formula unit, energy above the lowest 0.0 kJ/mol; a = 4.282 Å, b = 4.040 Å, c = 6.056 Å, β = 92.8 °
   Na (0.994, 0.000, 0.007): 6 Se at 2.95–3.08 Å
   Sb (0.547, 0.500, 0.446): 3 Se at 2.49–2.71 Å
   Se (0.963, 0.000, 0.513): 2 Sb at 2.71 Å, 2 Na at 2.98–3.08 Å
   Se (0.496, 0.500, 0.034): 1 Sb at 2.49 Å, 4 Na at 2.95 Å

B) R-3m, 100.2 Å³ per formula unit, energy above the lowest 7.8 kJ/mol; a = 4.074 Å, c = 20.907 Å
   Na (0.333, 0.667, 0.667): 6 Se at 2.99 Å
   Sb (0.667, 0.333, 0.833): 6 Se at 2.87 Å
   Se (0.000, 0.000, 0.755): 3 Sb at 2.87 Å, 3 Na at 2.99 Å